Mixtures of solids and their lowest-energy products at 0 K (calculated)

2 CrCl3 + Sn = 2 CrCl2 + SnCl2   -8 ± 4 kcal/mol
Ir2S3 + 3 P2S5 = 2 S + 2 P2S7 + 2 IrPS   -38 ± 20 kcal/mol
3 Cs2O + Al2O3 = 2 Cs3AlO3   -66 ± 5 kcal/mol
Zn3N2 + CrN: no products of lower energy found
ThO2 + Bi: no products of lower energy found
2 LiF + SiF4 = Li2SiF6   -19 ± 1.5 kcal/mol
ErF3 + La = Er + LaF3   -4 ± 2 kcal/mol
AcN + Hf3N4: no products of lower energy found

---

FeBr2 + SnBr2: no products of lower energy found
Cr2S3 + 2 Pm → 2 Cr + Pm2S3   -166 ± 6 kcal/mol
Gd2S3 + Dy → DyS + 2 GdS   -41 ± 5 kcal/mol
In2Se3 + Sc2Se3: no products of lower energy found

---

2 MgS + GeS2 → Mg2GeS4
Formation energies (kJ/mol): MgS -337; GeS2 -128; Mg2GeS4 -830.
ΔE = 1×(-830) − 2×(-337) − 1×(-128) = -28 ± 15 kJ/mol

GdBr3 + In: no products of lower energy found

NH3 + TbN: no products of lower energy found

2 SnTe + 8 NiTe → Ni3Sn2 + 5 NiTe2
Formation energies (kJ/mol): SnTe -56.8; NiTe -55.0; Ni3Sn2 -162.7; NiTe2 -85.2.
ΔE = 1×(-162.7) + 5×(-85.2) − 2×(-56.8) − 8×(-55.0) ≈ -35 ± 60 kJ/mol

GaCl3 + MoCl4: no products of lower energy found

CCl3 + SbCl5: no products of lower energy found

Li2Te + Na2Te → 2 NaLiTe
Formation energies (kJ/mol): Li2Te -347.7; Na2Te -321.5; NaLiTe -340.4.
ΔE = 2×(-340.4) − 1×(-347.7) − 1×(-321.5) ≈ -12 ± 17 kJ/mol

RbF + Ta: no products of lower energy found

---

ErN + Ce: no products of lower energy found
3 OsO2 + 4 Nd -> 3 Os + 2 Nd2O3   −659 ± 6 kcal/mol
2 KCl + GdCl3 -> K2GdCl5   −11 ± 1.3 kcal/mol
CuCl2 + BaCl2: no products of lower energy found
HfI4 + PdI2: no products of lower energy found
RbBr + Y: no products of lower energy found
Pm2S3 + Be -> BeS + 2 PmS   −10 ± 5 kcal/mol
Ce2Se3 + Pt: no products of lower energy found
3 MgO + 5 Ac -> 3 MgAc + Ac2O3   −4 ± 5 kcal/mol
Pm2S3 + CaS: no products of lower energy found